MoW2S6 polymorphs (calculated, ±6 kJ/mol)

A) P3m1, 232.8 Å³ per formula unit, relative energy 0.6 kJ/mol; a = 3.149 Å, c = 27.114 Å
   Mo: 6 S at 2.40 Å
   W: 6 S at 2.40 Å
   S: 0 to 3 W at 2.40 Å, 0 to 3 Mo at 2.40 Å

B) P-6m2, 231.9 Å³ per formula unit, relative energy 0.0 kJ/mol; a = 3.149 Å, c = 27.007 Å
   Mo: 6 S at 2.40 Å
   W: 6 S at 2.40 Å
   S: 0 to 3 Mo at 2.40 Å, 0 to 3 W at 2.40 Å